Polymorphs of SrCa7Mn6Ti2O22 (computed, ±20 kJ/mol)

A) P1, 432.1 Å³ per formula unit, relative energy 0.0 kJ/mol; a = 7.507 Å, b = 7.556 Å, c = 7.619 Å, α = 89.9 °, β = 89.8 °, γ = 89.8 °
   Sr: 10 O at 2.41–3.06 Å
   Ca: 9 to 12 O at 2.27–3.14 Å
   Ti: 5 to 6 O at 1.74–1.99 Å
   Mn: 5 to 6 O at 1.84–2.02 Å
   O: 0 to 2 Ti at 1.74–1.99 Å, 0 to 2 Mn at 1.84–2.02 Å, 2 to 4 Ca at 2.27–3.14 Å, 0 to 1 Sr at 2.41–3.06 Å
B) P1, 443.6 Å³ per formula unit, relative energy 12.6 kJ/mol; a = 10.708 Å, b = 10.752 Å, c = 15.415 Å, α = 90.0 °, β = 89.5 °, γ = 89.3 °
   Sr: 8 to 10 O at 2.38–3.20 Å
   Ca: 7 to 12 O at 2.20–3.15 Å
   Ti: 4 to 6 O at 1.76–2.25 Å
   Mn: 4 to 6 O at 1.78–2.32 Å
   O: 0 to 2 Mn at 1.78–2.32 Å, 0 to 4 Ca at 2.20–3.15 Å, 0 to 3 Sr at 2.38–3.20 Å, 0 to 2 Ti at 1.76–2.25 Å

Polymorphs of SrCa7Mn6Ti2O23 (±30 kJ/mol)

a) P1, 427.3 Å³ per formula unit, relative energy 0.0 kJ/mol; a = 7.502 Å, b = 7.526 Å, c = 7.568 Å, α = 90.0 °, β = 89.9 °, γ = 89.6 °
   Sr: 11 O at 2.44–3.07 Å
   Ca: 9 to 12 O at 2.31–3.15 Å
   Ti: 5 to 6 O at 1.74–1.98 Å
   Mn: 5 to 6 O at 1.87–1.98 Å
   O: 0 to 2 Ti at 1.74–1.98 Å, 0 to 2 Mn at 1.87–1.98 Å, 2 to 4 Ca at 2.31–3.15 Å, 0 to 1 Sr at 2.44–3.07 Å
b) P1, 432.1 Å³ per formula unit, relative energy 31.6 kJ/mol; a = 10.673 Å, b = 10.680 Å, c = 15.162 Å, α = 90.0 °, β = 90.0 °, γ = 89.7 °
   Sr: 8 to 12 O at 2.36–3.20 Å
   Ca: 8 to 12 O at 2.26–3.15 Å
   Ti: 4 to 6 O at 1.76–2.22 Å
   Mn: 4 to 6 O at 1.79–2.38 Å
   O: 0 to 2 Ti at 1.76–2.22 Å, 0 to 4 Ca at 2.26–3.15 Å, 0 to 3 Sr at 2.36–3.20 Å, 0 to 2 Mn at 1.79–2.38 Å